Crystal structures (computed, ±3 kJ/mol per atom)

### Mg3Fe4Sb6O24
Space group P1 (No. 1), 37 atoms in the conventional cell
Cell: a = 7.618 Å, b = 7.767 Å, c = 8.798 Å, α = 104.73 °, β = 105.04 °, γ = 99.95 °
Mg ×1 at 0.9010 0.4425 0.4408; neighbours 4 O at 1.98–2.11 Å
Mg ×1 at 0.2521 0.3264 0.7377; neighbours 6 O at 1.88–2.30 Å
Mg ×1 at 0.7489 0.6838 0.2568; neighbours 6 O at 1.97–2.24 Å
Fe ×1 at 0.3999 0.9374 0.6263; neighbours 6 O at 1.83–2.33 Å
Fe ×1 at 0.5968 0.0546 0.3768; neighbours 6 O at 1.90–2.25 Å
Fe ×1 at 0.0784 0.2120 0.0108; neighbours 6 O at 1.85–2.20 Å
Fe ×1 at 0.9311 0.7886 0.9888; neighbours 6 O at 1.85–2.27 Å
Sb ×1 at 0.7573 0.3022 0.7457; neighbours 6 O at 1.86–2.24 Å
Sb ×1 at 0.2459 0.6945 0.2554; neighbours 6 O at 1.85–2.38 Å
Sb ×1 at 0.9099 0.9381 0.6278; neighbours 6 O at 1.88–2.10 Å
Sb ×1 at 0.4455 0.7873 0.9945; neighbours 6 O at 1.83–2.19 Å
Sb ×1 at 0.0916 0.0620 0.3713; neighbours 6 O at 1.89–2.08 Å
Sb ×1 at 0.5658 0.2178 0.0125; neighbours 6 O at 1.90–2.23 Å
O ×1 at 0.8524 0.6895 0.5005; neighbours 1 Sb at 1.88 Å, 2 Mg at 1.98–2.07 Å
O ×1 at 0.1139 0.3097 0.4880; neighbours 1 Sb at 1.89 Å, 2 Mg at 2.08–2.14 Å
O ×1 at 0.3210 0.5847 0.8122; neighbours 1 Sb at 1.83 Å, 1 Mg at 1.88 Å
O ×1 at 0.7119 0.4159 0.2080; neighbours 1 Sb at 1.91 Å, 2 Mg at 1.97–2.11 Å
O ×1 at 0.7099 0.3006 0.5168; neighbours 1 Fe at 1.90 Å, 1 Sb at 1.95 Å, 1 Mg at 2.03 Å
O ×1 at 0.3124 0.7018 0.4820; neighbours 1 Fe at 1.83 Å, 1 Sb at 1.91 Å
O ×1 at 0.6605 0.9998 0.6092; neighbours 2 Fe at 2.01–2.14 Å, 2 Sb at 2.02–2.24 Å
O ×1 at 0.3460 0.0156 0.3996; neighbours 2 Fe at 1.95–2.19 Å, 2 Sb at 2.00–2.38 Å
O ×1 at 0.6974 0.7578 0.0419; neighbours 1 Sb at 1.92 Å, 1 Fe at 1.95 Å, 1 Mg at 2.07 Å
O ×1 at 0.3219 0.2612 0.9731; neighbours 1 Sb at 1.90 Å, 1 Fe at 1.96 Å, 1 Mg at 2.21 Å
O ×1 at 0.5001 0.7507 0.2394; neighbours 2 Sb at 1.96–2.19 Å, 1 Mg at 2.03 Å, 1 Fe at 2.25 Å
O ×1 at 0.5044 0.2534 0.7622; neighbours 2 Sb at 1.95–2.23 Å, 1 Mg at 2.07 Å, 1 Fe at 2.33 Å
O ×1 at 0.1601 0.0156 0.5998; neighbours 2 Sb at 1.99–2.08 Å, 1 Fe at 2.00 Å, 1 Mg at 2.30 Å
O ×1 at 0.0293 0.0650 0.1491; neighbours 1 Sb at 1.90 Å, 2 Fe at 1.93–2.12 Å
O ×1 at 0.9796 0.9351 0.8496; neighbours 1 Sb at 1.89 Å, 2 Fe at 1.93–2.13 Å
O ×1 at 0.5498 0.0546 0.1534; neighbours 1 Fe at 1.90 Å, 2 Sb at 2.00–2.07 Å
O ×1 at 0.4570 0.9533 0.8551; neighbours 1 Fe at 1.91 Å, 2 Sb at 2.00–2.05 Å
O ×1 at 0.1302 0.4448 0.1611; neighbours 1 Sb at 1.85 Å, 1 Fe at 1.85 Å
O ×1 at 0.8650 0.5537 0.8393; neighbours 1 Fe at 1.85 Å, 1 Sb at 1.86 Å
O ×1 at 0.9911 0.2225 0.7548; neighbours 2 Sb at 1.97–2.10 Å, 1 Mg at 2.07 Å, 1 Fe at 2.20 Å
O ×1 at 0.0172 0.7802 0.2537; neighbours 2 Sb at 1.97–2.07 Å, 1 Mg at 2.06 Å, 1 Fe at 2.27 Å
O ×1 at 0.2099 0.7848 0.0592; neighbours 2 Sb at 2.00–2.02 Å, 1 Fe at 2.06 Å
O ×1 at 0.7952 0.2185 0.9464; neighbours 2 Sb at 1.98–2.00 Å, 1 Fe at 2.10 Å
O ×1 at 0.8397 0.9839 0.4004; neighbours 1 Fe at 1.99 Å, 2 Sb at 2.01–2.07 Å, 1 Mg at 2.24 Å
Volume 470.1 Å³ per formula unit, formation energy -6364 kJ/mol

### MgFeSb4O12
Space group P1 (No. 1), 18 atoms in the conventional cell
Cell: a = 5.130 Å, b = 5.346 Å, c = 7.493 Å, α = 93.50 °, β = 90.03 °, γ = 90.06 °
Mg ×1 at 0.5039 0.0519 0.7295; neighbours 6 O at 1.98–2.26 Å
Fe ×1 at 0.0014 0.5474 0.7329; neighbours 6 O at 1.97–2.30 Å
Sb ×1 at 0.9974 0.9910 0.0224; neighbours 6 O at 1.92–2.08 Å
Sb ×1 at 0.5021 0.4732 0.4922; neighbours 6 O at 1.88–2.07 Å
Sb ×1 at 0.9983 0.9735 0.4928; neighbours 6 O at 1.88–2.07 Å
Sb ×1 at 0.5023 0.4881 0.0225; neighbours 6 O at 1.92–2.08 Å
O ×1 at 0.3046 0.7743 0.5852; neighbours 2 Sb at 1.99–2.04 Å, 1 Mg at 2.05 Å, 1 Fe at 2.30 Å
O ×1 at 0.1338 0.9812 0.2605; neighbours 2 Sb at 1.88–1.92 Å
O ×1 at 0.3055 0.1772 0.9436; neighbours 2 Sb at 1.98–2.00 Å, 1 Mg at 1.98 Å
O ×1 at 0.2009 0.2699 0.5836; neighbours 2 Sb at 1.98–2.03 Å, 1 Fe at 2.07 Å, 1 Mg at 2.26 Å
O ×1 at 0.8184 0.3050 0.0638; neighbours 2 Sb at 1.92 Å
O ×1 at 0.3651 0.4833 0.2606; neighbours 2 Sb at 1.88–1.92 Å
O ×1 at 0.6125 0.4436 0.7552; neighbours 2 Sb at 2.07–2.08 Å, 1 Fe at 2.08 Å, 1 Mg at 2.16 Å
O ×1 at 0.1954 0.6791 0.9454; neighbours 1 Fe at 1.97 Å, 2 Sb at 1.98–2.01 Å
O ×1 at 0.8371 0.6381 0.4722; neighbours 2 Sb at 1.94–1.97 Å, 1 Fe at 2.21 Å
O ×1 at 0.6816 0.8034 0.0609; neighbours 2 Sb at 1.93 Å
O ×1 at 0.8802 0.9521 0.7562; neighbours 1 Mg at 2.02 Å, 2 Sb at 2.07 Å, 1 Fe at 2.25 Å
O ×1 at 0.6653 0.1391 0.4705; neighbours 2 Sb at 1.94–1.97 Å, 1 Mg at 2.19 Å
Volume 205.1 Å³ per formula unit, formation energy -2981 kJ/mol